Mixtures of solids and their lowest-energy products at 0 K (calculated, from a machine-learned potential)

Be3N2 + Ta3N5: no products of lower energy found

RhI3 + Sc ⟶ Rh + ScI3
Formation energies (kcal/mol): RhI3 -31; Sc 0; Rh 0; ScI3 -120.
ΔE = 1×(0) + 1×(-120) − 1×(-31) − 1×(0) = -89 ± 2 kcal/mol

---

EuSe + PdSe: no products of lower energy found

30 In2Te3 + 15 K2Te → In2Te5 + 4 In7Te10 + 30 KInTe2
Formation energies (kJ/mol): In2Te3 -189.76; K2Te -343.18; In2Te5 -193.29; In7Te10 -663.79; KInTe2 -328.90.
ΔE = 1×(-193.29) + 4×(-663.79) + 30×(-328.90) − 30×(-189.76) − 15×(-343.18) ≈ -1875 ± 120 kJ/mol

RhF3 + CaF2: no products of lower energy found

Hf3N4 + Zn: no products of lower energy found

Er2S3 + Pu → 2 ErS + PuS
Formation energies (kJ/mol): Er2S3 -1155.7; Pu 0.0; ErS -435.7; PuS -413.7.
ΔE = 2×(-435.7) + 1×(-413.7) − 1×(-1155.7) − 1×(0.0) ≈ -129 ± 50 kJ/mol

SbCl5 + Hg2Cl2 → 2 HgCl2 + SbCl3
Formation energies (kJ/mol): SbCl5 -469; Hg2Cl2 -263; HgCl2 -230; SbCl3 -391.
ΔE = 2×(-230) + 1×(-391) − 1×(-469) − 1×(-263) = -119 ± 7 kJ/mol